Crystal structures (calculated, ±5 kJ/mol per atom)

### MgMo2O4
Space group P1 (No. 1), 14 atoms in the conventional cell
Cell: a = 5.523 Å, b = 5.671 Å, c = 5.681 Å, α = 60.50 °, β = 78.17 °, γ = 89.79 °
Mg ×1 at 0.1022 0.9564 0.0977
Mg ×1 at 0.0969 0.4596 0.0816
Mo ×1 at 0.5835 0.8234 0.3193
Mo ×1 at 0.6009 0.3553 0.7473
Mo ×1 at 0.5761 0.3647 0.3071
Mo ×1 at 0.5949 0.9003 0.7346
O ×1 at 0.3674 0.1654 0.1612
O ×1 at 0.3469 0.6408 0.7068
O ×1 at 0.3524 0.6820 0.1488
O ×1 at 0.7888 0.5552 0.8977
O ×1 at 0.3247 0.1641 0.6863
O ×1 at 0.8433 0.0849 0.3406
O ×1 at 0.8120 0.0360 0.9101
O ×1 at 0.8600 0.5619 0.3608
Volume 75.3 Å³ per formula unit, formation energy −1440 kJ/mol

---

### EuPd2P2
Space group I4/mmm (No. 139), 10 atoms in the conventional cell
Cell: a = 4.149 Å, c = 9.785 Å
Eu ×2 at 0.0000 0.0000 0.0000
P ×4 at 0.0000 0.0000 0.3876
Pd ×4 at 0.5000 0.0000 0.2500
Volume 84.2 Å³ per formula unit, formation energy −451 kJ/mol

---

### Pb4P3O12
Space group R3c (No. 161), 114 atoms in the conventional cell
Cell: a = 14.542 Å, c = 8.992 Å
P ×18 at 0.8682 0.3735 0.7483
Pb ×18 at 0.4034 0.9531 0.4542
Pb ×6 at 0.0000 0.0000 0.6533
O ×18 at 0.2464 0.8264 0.5669
O ×18 at 0.8723 0.9766 0.8130
O ×18 at 0.5086 0.1702 0.9111
O ×18 at 0.9528 0.3450 0.7054
Volume 274.5 Å³ per formula unit, formation energy −3635 kJ/mol

---

### CaAu2Bi
Space group Fmmm (No. 69), 16 atoms in the conventional cell
Cell: a = 6.597 Å, b = 6.722 Å, c = 8.057 Å
Ca ×4 at 0.5000 0.5000 0.0000
Bi ×4 at 0.0000 0.0000 0.5000
Au ×8 at 0.2500 0.2500 0.7500
Volume 89.3 Å³ per formula unit, formation energy −156 kJ/mol

---

### LiMnP2O7
Space group P2_1/c (No. 14), 44 atoms in the conventional cell
Cell: a = 7.072 Å, b = 9.964 Å, c = 7.776 Å, β = 112.88 °
Li ×4 at 0.0999 0.7683 0.1036
Mn ×4 at 0.2290 0.3896 0.2452
P ×4 at 0.4664 0.1435 0.2059
P ×4 at 0.1277 0.0766 0.2987
O ×4 at 0.4644 0.2926 0.2515
O ×4 at 0.3356 0.1094 0.0061
O ×4 at 0.3160 0.5946 0.2251
O ×4 at 0.3619 0.0638 0.3268
O ×4 at 0.1168 0.3834 0.9831
O ×4 at 0.0340 0.1894 0.1642
O ×4 at 0.9662 0.4386 0.2617
Volume 126.2 Å³ per formula unit, formation energy −2585 kJ/mol

---

### Cs3Tm11Te18
Space group C2/m (No. 12), 64 atoms in the conventional cell
Cell: a = 26.560 Å, b = 4.324 Å, c = 20.094 Å, β = 100.54 °
Cs ×2 at 0.5000 0.5000 0.5000
Cs ×4 at 0.6964 0.0000 0.0925
Tm ×2 at 0.0000 0.5000 0.0000
Tm ×4 at 0.9678 0.0000 0.7410
Tm ×4 at 0.8459 0.5000 0.2744
Tm ×4 at 0.6622 0.0000 0.3181
Tm ×4 at 0.7981 0.0000 0.4305
Tm ×4 at 0.9057 0.0000 0.1249
Te ×4 at 0.9238 0.0000 0.2800
Te ×4 at 0.9933 0.5000 0.1496
Te ×4 at 0.7678 0.0000 0.2777
Te ×4 at 0.9192 0.0000 0.9821
Te ×4 at 0.8664 0.0000 0.7826
Te ×4 at 0.5611 0.0000 0.3615
Te ×4 at 0.8733 0.5000 0.4300
Te ×4 at 0.7101 0.5000 0.4219
Te ×4 at 0.6739 0.0000 0.8813
Volume 1134.3 Å³ per formula unit, formation energy −5053 kJ/mol